## Crystal structures (calculated, ±5 kJ/mol per atom)

KCuN
Space group P-6m2 (No. 187), 3 atoms in the conventional cell
Cell: a = 3.349 Å, c = 4.750 Å
K ×1; neighbours 6 N at 3.06 Å
Cu ×1; neighbours 3 N at 1.93 Å
N ×1; neighbours 3 Cu at 1.93 Å, 6 K at 3.06 Å
Volume 46.1 Å³ per formula unit, formation energy 123 kJ/mol

---

KCuN
Space group Pnma (No. 62), 12 atoms in the conventional cell
Cell: a = 10.515 Å, b = 3.600 Å, c = 5.945 Å
K ×4; neighbours 4 N at 2.81–3.28 Å
Cu ×4; neighbours 3 N at 1.83–2.13 Å
N ×4; neighbours 3 Cu at 1.83–2.13 Å, 4 K at 2.81–3.28 Å
Volume 56.3 Å³ per formula unit, formation energy 95 kJ/mol

---

KCuN
Space group P4/mmm (No. 123), 3 atoms in the conventional cell
Cell: a = 4.142 Å, c = 3.496 Å
K ×1; neighbours 4 N at 2.93 Å
Cu ×1; neighbours 2 N at 1.75 Å
N ×1; neighbours 2 Cu at 1.75 Å, 4 K at 2.93 Å
Volume 60.0 Å³ per formula unit, formation energy 86 kJ/mol